## Crystal structures (calculated, machine-learned potential, ±0.03 eV/atom)

CuCrHfS4
Space group Imma (No. 74), 28 atoms in the conventional cell
Cell: a = 7.144 Å, b = 7.218 Å, c = 10.057 Å
Hf ×4; neighbours 6 S at 2.52 Å
Cr ×4; neighbours 6 S at 2.43 Å
Cu ×4; neighbours 4 S at 2.29 Å
S ×8; neighbours 1 Cu at 2.29 Å, 1 Cr at 2.43 Å, 2 Hf at 2.53 Å
S ×8; neighbours 1 Cu at 2.29 Å, 2 Cr at 2.43 Å, 1 Hf at 2.52 Å
Volume 129.6 Å³ per formula unit, formation energy -1.214 eV/atom

CuCrHfS4
Space group P-1 (No. 2), 28 atoms in the conventional cell
Cell: a = 6.493 Å, b = 7.272 Å, c = 11.777 Å, α = 96.98 °, β = 92.81 °, γ = 91.27 °
Hf ×2; neighbours 5 S at 2.36–2.83 Å
Hf ×2; neighbours 6 S at 2.47–2.59 Å
Cr ×2; neighbours 4 S at 2.24–2.30 Å
Cr ×2; neighbours 4 S at 2.30–2.34 Å
Cu ×2; neighbours 4 S at 2.25–2.33 Å
Cu ×2; neighbours 6 S at 2.43–2.95 Å
S ×2; neighbours 2 Hf at 2.45–2.47 Å, 2 Cu at 2.47–2.95 Å
S ×2; neighbours 2 Cu at 2.29–2.44 Å, 2 Hf at 2.51–2.55 Å
S ×2; neighbours 1 Cu at 2.25 Å, 2 Cr at 2.30 Å, 1 Hf at 2.83 Å
S ×2; neighbours 2 Cr at 2.30–2.34 Å, 1 Hf at 2.46 Å
S ×2; neighbours 1 Cr at 2.30 Å, 1 Cu at 2.32 Å, 1 Hf at 2.36 Å
S ×2; neighbours 1 Cr at 2.25 Å, 1 Cu at 2.33 Å, 1 Hf at 2.39 Å
S ×2; neighbours 1 Cr at 2.31 Å, 1 Cu at 2.53 Å, 2 Hf at 2.58 Å
S ×2; neighbours 1 Cr at 2.24 Å, 2 Cu at 2.43–2.47 Å, 1 Hf at 2.55 Å
Volume 137.8 Å³ per formula unit, formation energy -0.885 eV/atom

CuCrHfS4
Space group P2_1/c (No. 14), 28 atoms in the conventional cell
Cell: a = 6.973 Å, b = 7.183 Å, c = 12.295 Å, β = 114.84 °
Hf ×4; neighbours 8 S at 2.58–3.42 Å
Cr ×4; neighbours 5 S at 2.24–2.39 Å
Cu ×4; neighbours 4 S at 2.20–2.46 Å
S ×4; neighbours 1 Cu at 2.32 Å, 1 Cr at 2.33 Å, 2 Hf at 2.64 Å
S ×4; neighbours 1 Cu at 2.20 Å, 1 Cr at 2.39 Å, 2 Hf at 2.60–2.65 Å
S ×4; neighbours 1 Cr at 2.29 Å, 1 Cu at 2.46 Å, 2 Hf at 2.64–2.67 Å
S ×4; neighbours 2 Cr at 2.24–2.37 Å, 1 Cu at 2.29 Å, 2 Hf at 2.58–3.42 Å
Volume 139.7 Å³ per formula unit, formation energy -0.966 eV/atom